## Relaxed crystal structures (computed, ±0.7 kcal/mol per atom)

Na2B4O7
Space group P-1 (No. 2), 78 atoms in the conventional cell
Cell: a = 6.677 Å, b = 9.567 Å, c = 13.211 Å, α = 104.30 °, β = 91.64 °, γ = 106.29 °
Na ×2 at 0.7121 0.4078 0.5242; neighbours 9 O at 2.31–3.02 Å
Na ×2 at 0.4294 0.1760 0.6208; neighbours 6 O at 2.25–2.76 Å
Na ×2 at 0.1339 0.9058 0.3010; neighbours 7 O at 2.26–2.99 Å
Na ×2 at 0.6725 0.3994 0.0299; neighbours 6 O at 2.26–2.63 Å
Na ×2 at 0.4597 0.1476 0.1135; neighbours 7 O at 2.32–2.89 Å
Na ×2 at 0.9323 0.1051 0.2010; neighbours 7 O at 2.25–2.70 Å
B ×2 at 0.8772 0.1814 0.9555; neighbours 3 O at 1.36 Å
B ×2 at 0.8204 0.6673 0.9113; neighbours 4 O at 1.44–1.50 Å
B ×2 at 0.4207 0.8746 0.6716; neighbours 4 O at 1.43–1.53 Å
B ×2 at 0.7635 0.4002 0.3002; neighbours 3 O at 1.35–1.40 Å
B ×2 at 0.3010 0.6029 0.1981; neighbours 3 O at 1.35–1.39 Å
B ×2 at 0.3042 0.2494 0.4227; neighbours 4 O at 1.44–1.49 Å
B ×2 at 0.0816 0.8496 0.5747; neighbours 3 O at 1.37 Å
B ×2 at 0.7013 0.5969 0.7186; neighbours 3 O at 1.34–1.40 Å
B ×2 at 0.2373 0.2198 0.9026; neighbours 4 O at 1.42–1.51 Å
B ×2 at 0.2321 0.3926 0.7767; neighbours 3 O at 1.34–1.40 Å
B ×2 at 0.4561 0.8812 0.1693; neighbours 4 O at 1.42–1.51 Å
B ×2 at 0.8721 0.6635 0.4148; neighbours 4 O at 1.42–1.50 Å
O ×2 at 0.0953 0.1399 0.3774; neighbours 2 B at 1.37–1.49 Å, 2 Na at 2.31–2.45 Å
O ×2 at 0.3053 0.2693 0.0148; neighbours 2 B at 1.44–1.46 Å, 2 Na at 2.34–2.39 Å
O ×2 at 0.3320 0.1119 0.8465; neighbours 2 B at 1.42 Å, 1 Na at 2.25 Å
O ×2 at 0.6964 0.6870 0.4664; neighbours 2 B at 1.42–1.44 Å, 3 Na at 2.25–2.98 Å
O ×2 at 0.2875 0.5470 0.7837; neighbours 2 B at 1.40 Å, 2 Na at 2.38–2.89 Å
O ×2 at 0.2243 0.2969 0.1888; neighbours 2 B at 1.36–1.49 Å, 2 Na at 2.31–2.48 Å
O ×2 at 0.2261 0.4994 0.1048; neighbours 2 B at 1.35–1.50 Å, 1 Na at 2.26 Å
O ×2 at 0.2690 0.9398 0.6302; neighbours 2 B at 1.37–1.48 Å, 2 Na at 2.25–2.70 Å
O ×2 at 0.8633 0.7095 0.3145; neighbours 2 B at 1.36–1.50 Å, 2 Na at 2.26–2.57 Å
O ×2 at 0.5282 0.8183 0.5858; neighbours 2 B at 1.43 Å, 3 Na at 2.39–2.97 Å
O ×2 at 0.3495 0.7548 0.2169; neighbours 2 B at 1.35–1.51 Å, 2 Na at 2.41 Å
O ×2 at 0.1315 0.4984 0.6096; neighbours 2 B at 1.36–1.50 Å, 2 Na at 2.32–2.80 Å
O ×2 at 0.6626 0.1412 0.9353; neighbours 2 B at 1.38–1.51 Å, 3 Na at 2.46–2.75 Å
O ×2 at 0.9263 0.2436 0.5236; neighbours 2 B at 1.37–1.47 Å, 2 Na at 2.40–2.99 Å
O ×2 at 0.7108 0.2485 0.2816; neighbours 2 B at 1.35–1.53 Å, 2 Na at 2.39–2.55 Å
O ×2 at 0.7176 0.6394 0.1341; neighbours 2 B at 1.34–1.50 Å, 1 Na at 2.30 Å
O ×2 at 0.9538 0.2636 0.0563; neighbours 2 B at 1.37–1.47 Å, 2 Na at 2.63–2.70 Å
O ×2 at 0.0044 0.1434 0.8813; neighbours 2 B at 1.36–1.51 Å, 2 Na at 2.44–2.52 Å
O ×2 at 0.5627 0.9829 0.7588; neighbours 2 B at 1.45 Å, 2 Na at 2.27–2.32 Å
O ×2 at 0.3442 0.3761 0.3725; neighbours 2 B at 1.34–1.49 Å, 2 Na at 2.31–3.02 Å
O ×2 at 0.6711 0.4445 0.7124; neighbours 2 B at 1.39 Å, 2 Na at 2.46–2.59 Å
Volume 130.1 Å³ per formula unit, formation energy -797 kcal/mol

NaBO7
Space group P1 (No. 1), 18 atoms in the conventional cell
Cell: a = 6.661 Å, b = 7.263 Å, c = 7.326 Å, α = 99.61 °, β = 114.47 °, γ = 106.38 °
Na ×1 at 0.9510 0.9308 0.3288; neighbours 6 O at 2.16–2.94 Å
Na ×1 at 0.4646 0.4699 0.4339; neighbours 7 O at 2.21–2.91 Å
B ×1 at 0.3442 0.3246 0.7070; neighbours 3 O at 1.30–1.42 Å
B ×1 at 0.5775 0.5588 0.1327; neighbours 3 O at 1.30–1.41 Å
O ×1 at 0.5607 0.4979 0.7944; neighbours 1 B at 1.42 Å, 1 O at 1.45 Å, 1 Na at 2.40 Å
O ×1 at 0.4320 0.3516 0.0643; neighbours 1 B at 1.41 Å, 1 O at 1.46 Å, 1 Na at 2.60 Å
O ×1 at 0.6126 0.6459 0.9847; neighbours 1 B at 1.41 Å, 1 O at 1.45 Å, 1 Na at 2.58 Å
O ×1 at 0.2528 0.2689 0.8398; neighbours 1 B at 1.40 Å, 1 O at 1.46 Å
O ×1 at 0.8951 0.2768 0.0257; neighbours 1 O at 1.20 Å
O ×1 at 0.0495 0.8131 0.8639; neighbours 1 O at 1.21 Å
O ×1 at 0.4678 0.9198 0.7299; neighbours 1 O at 1.21 Å
O ×1 at 0.7096 0.1145 0.4749; neighbours 1 O at 1.20 Å, 1 Na at 2.77 Å
O ×1 at 0.7761 0.2963 0.5378; neighbours 1 O at 1.20 Å, 1 Na at 2.64 Å
O ×1 at 0.3179 0.7859 0.5661; neighbours 1 O at 1.21 Å, 2 Na at 2.91–2.94 Å
O ×1 at 0.1395 0.8973 0.0515; neighbours 1 O at 1.21 Å, 1 Na at 2.81 Å
O ×1 at 0.0283 0.4510 0.1293; neighbours 1 O at 1.20 Å, 1 Na at 2.78 Å
O ×1 at 0.2396 0.2268 0.5054; neighbours 1 B at 1.30 Å, 2 Na at 2.16–2.26 Å
O ×1 at 0.6813 0.6701 0.3299; neighbours 1 B at 1.30 Å, 2 Na at 2.21 Å
Volume 146.3 Å³ per formula unit, formation energy -201 kcal/mol

Na2B4O17
Space group P1 (No. 1), 46 atoms in the conventional cell
Cell: a = 7.597 Å, b = 8.332 Å, c = 11.685 Å, α = 105.91 °, β = 93.97 °, γ = 100.56 °
Na ×1 at 0.5375 0.9950 0.5220; neighbours 5 O at 2.15–2.88 Å
Na ×1 at 0.5235 0.0245 0.9984; neighbours 7 O at 2.19–3.05 Å
Na ×1 at 0.7419 0.7024 0.2448; neighbours 6 O at 2.29–2.65 Å
Na ×1 at 0.3146 0.3306 0.7685; neighbours 6 O at 2.29–2.99 Å
B ×1 at 0.1013 0.5385 0.2147; neighbours 3 O at 1.35–1.39 Å
B ×1 at 0.3103 0.5769 0.0753; neighbours 3 O at 1.36–1.38 Å
B ×1 at 0.9554 0.4894 0.8069; neighbours 3 O at 1.35–1.38 Å
B ×1 at 0.7481 0.4645 0.9480; neighbours 3 O at 1.36–1.38 Å
B ×1 at 0.8067 0.3774 0.1244; neighbours 3 O at 1.28–1.45 Å
B ×1 at 0.4044 0.6981 0.2914; neighbours 3 O at 1.30–1.43 Å
B ×1 at 0.2511 0.6587 0.8932; neighbours 3 O at 1.28–1.45 Å
B ×1 at 0.6558 0.3156 0.7358; neighbours 3 O at 1.30–1.43 Å
O ×1 at 0.1505 0.4917 0.1001; neighbours 2 B at 1.38 Å
O ×1 at 0.9022 0.5524 0.9186; neighbours 2 B at 1.38 Å
O ×1 at 0.9272 0.4862 0.2295; neighbours 2 B at 1.35–1.45 Å, 1 Na at 2.46 Å
O ×1 at 0.4378 0.6710 0.1693; neighbours 2 B at 1.36–1.43 Å, 1 Na at 2.36 Å
O ×1 at 0.1303 0.5379 0.7921; neighbours 2 B at 1.35–1.45 Å, 1 Na at 2.39 Å
O ×1 at 0.6211 0.3585 0.8579; neighbours 2 B at 1.36–1.43 Å, 1 Na at 2.43 Å
O ×1 at 0.2249 0.6411 0.3085; neighbours 2 B at 1.37–1.41 Å
O ×1 at 0.7315 0.4859 0.0661; neighbours 2 B at 1.36–1.44 Å, 1 Na at 2.34 Å
O ×1 at 0.8346 0.3734 0.7170; neighbours 2 B at 1.37–1.41 Å
O ×1 at 0.3343 0.5634 0.9592; neighbours 2 B at 1.36–1.44 Å, 1 Na at 2.50 Å
O ×1 at 0.0279 0.9537 0.3319; neighbours 1 O at 1.21 Å, 1 Na at 2.65 Å
O ×1 at 0.5395 0.1354 0.2825; neighbours 1 O at 1.21 Å
O ×1 at 0.9888 0.0462 0.6888; neighbours 1 O at 1.20 Å, 1 Na at 2.99 Å
O ×1 at 0.1821 0.7182 0.5993; neighbours 1 O at 1.21 Å
O ×1 at 0.7676 0.2141 0.0912; neighbours 1 B at 1.28 Å, 1 Na at 2.20 Å
O ×1 at 0.5385 0.7721 0.3762; neighbours 1 B at 1.30 Å, 2 Na at 2.15–2.29 Å
O ×1 at 0.2864 0.8212 0.9158; neighbours 1 B at 1.28 Å, 1 Na at 2.19 Å
O ×1 at 0.5239 0.2293 0.6522; neighbours 1 B at 1.30 Å, 2 Na at 2.15–2.29 Å
O ×1 at 0.7470 0.8694 0.0871; neighbours 1 O at 1.27 Å, 2 Na at 2.59–2.63 Å
O ×1 at 0.7616 0.5614 0.4854; neighbours 1 O at 1.26 Å
O ×1 at 0.2891 0.1674 0.9166; neighbours 1 O at 1.27 Å, 2 Na at 2.47–2.58 Å
O ×1 at 0.0499 0.3177 0.5126; neighbours 1 O at 1.26 Å
O ×1 at 0.1310 0.9528 0.2578; neighbours 1 O at 1.21 Å
O ×1 at 0.6769 0.1525 0.3469; neighbours 1 O at 1.21 Å, 1 Na at 2.88 Å
O ×1 at 0.8890 0.9893 0.5958; neighbours 1 O at 1.20 Å, 1 Na at 2.76 Å
O ×1 at 0.2915 0.8512 0.6277; neighbours 1 O at 1.21 Å, 1 Na at 2.60 Å
O ×1 at 0.2151 0.1201 0.0796; neighbours 1 O at 1.26 Å, 1 Na at 2.76 Å
O ×1 at 0.2603 0.3181 0.3974; neighbours 1 O at 1.27 Å
O ×1 at 0.8154 0.9158 0.9225; neighbours 1 O at 1.26 Å, 1 Na at 2.66 Å
O ×1 at 0.6061 0.6368 0.6311; neighbours 1 O at 1.27 Å
O ×1 at 0.6207 0.5296 0.5332; neighbours 2 O at 1.26 Å
O ×1 at 0.8669 0.8886 0.0187; neighbours 2 O at 1.26 Å, 1 Na at 3.05 Å
O ×1 at 0.1132 0.3600 0.4253; neighbours 2 O at 1.26 Å
O ×1 at 0.1661 0.1460 0.9826; neighbours 2 O at 1.26–1.27 Å
Volume 346.9 Å³ per formula unit, formation energy -677 kcal/mol

Na2B4O11
Space group P2_1/c (No. 14), 68 atoms in the conventional cell
Cell: a = 7.272 Å, b = 9.058 Å, c = 13.243 Å, β = 102.04 °
Na ×4 at 0.2368 0.3665 0.3063; neighbours 6 O at 2.28–2.62 Å
Na ×4 at 0.1683 0.6435 0.1170; neighbours 6 O at 2.27–2.83 Å
B ×4 at 0.1412 0.6553 0.4417; neighbours 3 O at 1.34–1.40 Å
B ×4 at 0.9617 0.6010 0.2702; neighbours 4 O at 1.44–1.51 Å
B ×4 at 0.8763 0.3534 0.1849; neighbours 4 O at 1.45–1.50 Å
B ×4 at 0.6425 0.5090 0.2409; neighbours 3 O at 1.33–1.42 Å
O ×4 at 0.1422 0.8025 0.4246; neighbours 2 B at 1.35–1.50 Å, 1 Na at 2.56 Å
O ×4 at 0.0373 0.7388 0.2438; neighbours 2 B at 1.44–1.46 Å, 2 Na at 2.27 Å
O ×4 at 0.7564 0.6249 0.2699; neighbours 2 B at 1.34–1.51 Å, 1 Na at 2.42 Å
O ×4 at 0.9848 0.4890 0.1958; neighbours 2 B at 1.45 Å, 2 Na at 2.33–2.37 Å
O ×4 at 0.6846 0.3783 0.2052; neighbours 2 B at 1.33–1.49 Å
O ×4 at 0.4491 0.5243 0.2422; neighbours 1 B at 1.42 Å, 2 Na at 2.39–2.58 Å
O ×4 at 0.2437 0.8767 0.0407; neighbours 1 B at 1.40 Å, 1 Na at 2.45 Å
O ×4 at 0.4067 0.1886 0.0531; neighbours 1 O at 1.21 Å
O ×4 at 0.0621 0.5500 0.3756; neighbours 2 B at 1.34–1.51 Å, 1 Na at 2.39 Å
O ×4 at 0.4648 0.9650 0.5296; neighbours 1 O at 1.20 Å, 1 Na at 2.83 Å
O ×4 at 0.2619 0.2260 0.9965; neighbours 1 O at 1.21 Å, 1 Na at 2.62 Å
Volume 213.3 Å³ per formula unit, formation energy -715 kcal/mol

Na2B5O11
Space group Pna2_1 (No. 33), 72 atoms in the conventional cell
Cell: a = 11.690 Å, b = 6.375 Å, c = 11.344 Å
Na ×4 at 0.7366 0.0236 0.0350; neighbours 8 O at 2.27–2.81 Å
Na ×4 at 0.0270 0.8795 0.8709; neighbours 8 O at 2.35–2.75 Å
B ×4 at 0.6700 0.6743 0.3002; neighbours 4 O at 1.43–1.51 Å
B ×4 at 0.7276 0.0151 0.3819; neighbours 4 O at 1.43–1.51 Å
B ×4 at 0.5263 0.9067 0.3769; neighbours 3 O at 1.34–1.39 Å
B ×4 at 0.7375 0.3182 0.2489; neighbours 3 O at 1.35–1.39 Å
B ×4 at 0.7175 0.5714 0.0954; neighbours 3 O at 1.35–1.39 Å
O ×4 at 0.7441 0.7940 0.3750; neighbours 2 B at 1.43 Å, 1 Na at 2.51 Å
O ×4 at 0.6015 0.0642 0.3950; neighbours 2 B at 1.35–1.51 Å, 1 Na at 2.52 Å
O ×4 at 0.5466 0.7158 0.3319; neighbours 2 B at 1.34–1.51 Å, 1 Na at 2.35 Å
O ×4 at 0.6855 0.4504 0.3255; neighbours 2 B at 1.36–1.47 Å, 2 Na at 2.58 Å
O ×4 at 0.7557 0.3763 0.1322; neighbours 2 B at 1.39 Å, 1 Na at 2.51 Å
O ×4 at 0.6837 0.7189 0.1735; neighbours 2 B at 1.35–1.47 Å, 1 Na at 2.57 Å
O ×4 at 0.7905 0.1158 0.4788; neighbours 2 B at 1.36–1.47 Å, 2 Na at 2.46–2.69 Å
O ×4 at 0.7699 0.1200 0.2743; neighbours 2 B at 1.35–1.48 Å, 2 Na at 2.62–2.81 Å
O ×4 at 0.4170 0.9673 0.4123; neighbours 1 B at 1.39 Å, 2 Na at 2.27–2.75 Å
O ×4 at 0.9566 0.0279 0.0849; neighbours 1 O at 1.21 Å, 2 Na at 2.63–2.73 Å
O ×4 at 0.0065 0.8175 0.6347; neighbours 1 O at 1.21 Å, 1 Na at 2.72 Å
Volume 211.3 Å³ per formula unit, formation energy -914 kcal/mol

Na2B4O17
Space group P1 (No. 1), 46 atoms in the conventional cell
Cell: a = 7.825 Å, b = 9.031 Å, c = 11.212 Å, α = 110.21 °, β = 95.31 °, γ = 112.01 °
Na ×1 at 0.0553 0.6019 0.6283; neighbours 6 O at 2.18–2.79 Å
Na ×1 at 0.0408 0.3499 0.8435; neighbours 5 O at 2.27–2.59 Å
Na ×1 at 0.9126 0.3226 0.3108; neighbours 7 O at 2.24–2.96 Å
Na ×1 at 0.9740 0.6089 0.1135; neighbours 7 O at 2.17–2.90 Å
B ×1 at 0.9411 0.9053 0.3098; neighbours 3 O at 1.34–1.39 Å
B ×1 at 0.9163 0.9172 0.0897; neighbours 3 O at 1.36–1.38 Å
B ×1 at 0.0797 0.0366 0.6550; neighbours 3 O at 1.34–1.39 Å
B ×1 at 0.1443 0.0120 0.8696; neighbours 3 O at 1.37 Å
B ×1 at 0.0356 0.7686 0.4513; neighbours 3 O at 1.30–1.41 Å
B ×1 at 0.0100 0.7466 0.9014; neighbours 3 O at 1.30–1.44 Å
B ×1 at 0.9625 0.1703 0.5091; neighbours 3 O at 1.29–1.42 Å
B ×1 at 0.0764 0.1761 0.0622; neighbours 3 O at 1.35–1.38 Å
O ×1 at 0.0376 0.8269 0.3501; neighbours 2 B at 1.36–1.41 Å, 1 Na at 2.56 Å
O ×1 at 0.8897 0.8185 0.9608; neighbours 2 B at 1.36–1.42 Å
O ×1 at 0.0101 0.1356 0.6187; neighbours 2 B at 1.35–1.42 Å, 1 Na at 2.52 Å
O ×1 at 0.1958 0.1127 0.0025; neighbours 2 B at 1.37 Å
O ×1 at 0.9818 0.6046 0.4283; neighbours 1 B at 1.30 Å, 2 Na at 2.24–2.27 Å
O ×1 at 0.0307 0.6138 0.9089; neighbours 1 B at 1.30 Å, 2 Na at 2.27–2.39 Å
O ×1 at 0.9719 0.3217 0.5244; neighbours 1 B at 1.29 Å, 2 Na at 2.18–2.40 Å
O ×1 at 0.0576 0.3102 0.0454; neighbours 1 B at 1.35 Å, 1 O at 1.48 Å, 2 Na at 2.41–2.88 Å
O ×1 at 0.8836 0.8366 0.1731; neighbours 2 B at 1.36–1.39 Å, 1 Na at 2.32 Å
O ×1 at 0.1339 0.0966 0.7909; neighbours 2 B at 1.37–1.39 Å, 1 Na at 2.55 Å
O ×1 at 0.1041 0.8969 0.5817; neighbours 2 B at 1.34–1.41 Å, 1 Na at 2.79 Å
O ×1 at 0.1008 0.8377 0.8253; neighbours 2 B at 1.37–1.44 Å, 1 Na at 2.36 Å
O ×1 at 0.8977 0.0325 0.3818; neighbours 2 B at 1.34–1.42 Å, 1 Na at 2.96 Å
O ×1 at 0.9791 0.0959 0.1362; neighbours 2 B at 1.38 Å, 1 Na at 2.55 Å
O ×1 at 0.4954 0.4911 0.1603; neighbours 2 O at 1.44 Å
O ×1 at 0.6619 0.4688 0.1986; neighbours 2 O at 1.43 Å, 1 Na at 2.73 Å
O ×1 at 0.4759 0.6643 0.8708; neighbours 2 O at 1.44 Å
O ×1 at 0.3030 0.5471 0.7684; neighbours 2 O at 1.44 Å, 2 Na at 2.59–2.68 Å
O ×1 at 0.5822 0.3612 0.9084; neighbours 1 O at 1.20 Å
O ×1 at 0.5164 0.8872 0.7070; neighbours 1 O at 1.21 Å
O ×1 at 0.3755 0.7810 0.2484; neighbours 1 O at 1.21 Å, 1 Na at 2.90 Å
O ×1 at 0.4674 0.2276 0.5331; neighbours 1 O at 1.21 Å
O ×1 at 0.6150 0.2756 0.8121; neighbours 1 O at 1.20 Å
O ×1 at 0.6826 0.9461 0.7608; neighbours 1 O at 1.21 Å
O ×1 at 0.4337 0.8252 0.3644; neighbours 1 O at 1.21 Å
O ×1 at 0.4773 0.2014 0.4215; neighbours 1 O at 1.21 Å
O ×1 at 0.3632 0.5347 0.4802; neighbours 1 O at 1.20 Å
O ×1 at 0.5167 0.9963 0.0464; neighbours 1 O at 1.20 Å
O ×1 at 0.2832 0.4211 0.3712; neighbours 1 O at 1.20 Å, 1 Na at 2.64 Å
O ×1 at 0.5464 0.0855 0.1613; neighbours 1 O at 1.20 Å, 1 Na at 2.76 Å
O ×1 at 0.6188 0.5966 0.2913; neighbours 2 O at 1.43 Å
O ×1 at 0.4811 0.5438 0.7489; neighbours 2 O at 1.44 Å
O ×1 at 0.9132 0.3514 0.1087; neighbours 1 O at 1.48 Å, 2 Na at 2.17–2.37 Å
O ×1 at 0.7679 0.6377 0.5661; neighbours 1 Na at 2.46 Å
Volume 333.3 Å³ per formula unit, formation energy -646 kcal/mol

Na2B4O17
Space group Cc (No. 9), 92 atoms in the conventional cell
Cell: a = 9.655 Å, b = 12.424 Å, c = 12.412 Å, β = 103.26 °
Na ×4 at 0.8439 0.1885 0.5560; neighbours 5 O at 2.15–2.92 Å
Na ×4 at 0.9863 0.5416 0.9785; neighbours 5 O at 2.25–2.81 Å
B ×4 at 0.9137 0.6516 0.6893; neighbours 3 O at 1.37–1.40 Å, 1 B at 1.97 Å
B ×4 at 0.0454 0.7747 0.7078; neighbours 3 O at 1.36–1.40 Å, 1 B at 1.97 Å
B ×4 at 0.9911 0.7237 0.8706; neighbours 3 O at 1.29–1.48 Å
B ×4 at 0.0840 0.6364 0.5873; neighbours 3 O at 1.29–1.45 Å
O ×4 at 0.9013 0.7595 0.6572; neighbours 2 B at 1.40 Å
O ×4 at 0.9250 0.6331 0.7994; neighbours 2 B at 1.37–1.48 Å, 1 Na at 2.44 Å
O ×4 at 0.1379 0.7329 0.6490; neighbours 2 B at 1.38–1.45 Å, 1 Na at 2.58 Å
O ×4 at 0.9646 0.5845 0.6193; neighbours 2 B at 1.37–1.45 Å, 1 Na at 2.39 Å
O ×4 at 0.0750 0.7928 0.8190; neighbours 2 B at 1.36–1.43 Å
O ×4 at 0.2579 0.4504 0.7512; neighbours 1 O at 1.20 Å
O ×4 at 0.6520 0.4910 0.6729; neighbours 1 O at 1.21 Å
O ×4 at 0.9807 0.7253 0.9724; neighbours 1 B at 1.29 Å, 2 Na at 2.15–2.28 Å
O ×4 at 0.1456 0.5932 0.5161; neighbours 1 B at 1.29 Å, 2 Na at 2.21–2.25 Å
O ×4 at 0.9624 0.6813 0.2367; neighbours 1 O at 1.21 Å, 1 Na at 2.79 Å
O ×4 at 0.9012 0.3515 0.8046; neighbours 1 O at 1.21 Å
O ×4 at 0.3613 0.4978 0.7372; neighbours 1 O at 1.20 Å
O ×4 at 0.6160 0.5777 0.6323; neighbours 1 O at 1.21 Å, 1 Na at 2.92 Å
O ×4 at 0.1325 0.1373 0.8869; neighbours 1 O at 1.20 Å
O ×4 at 0.3883 0.4390 0.4879; neighbours 1 O at 1.20 Å
O ×4 at 0.6882 0.4436 0.4295; neighbours 1 O at 1.20 Å, 1 Na at 2.81 Å
O ×4 at 0.2959 0.6197 0.9388; neighbours 1 O at 1.20 Å
Volume 362.3 Å³ per formula unit, formation energy -700 kcal/mol

Na12B26O45
Space group Cc (No. 9), 332 atoms in the conventional cell
Cell: a = 34.807 Å, b = 9.493 Å, c = 10.601 Å, β = 107.72 °
Na: neighbours 5 to 7 O at 2.21–2.99 Å
B: neighbours 3 to 4 O at 1.35–1.51 Å
O: neighbours 2 B at 1.35–1.51 Å, 1 to 2 Na at 2.21–2.99 Å
Volume 834.1 Å³ per formula unit, formation energy -5097 kcal/mol